## Crystal structures (calculated, from a machine-learned potential, ±0.03 eV/atom)

MgMn2O4
Space group C2/c (No. 15), 56 atoms in the conventional cell
Cell: a = 9.862 Å, b = 5.554 Å, c = 10.703 Å, β = 90.33 °
Mg ×4 at 0.2500 0.2500 0.0000
Mg ×4 at 0.5000 0.4866 0.2500
Mn ×8 at 0.4721 0.7524 0.0177
Mn ×8 at 0.2767 0.9923 0.7647
O ×8 at 0.0995 0.0125 0.0782
O ×8 at 0.1105 0.4872 0.0663
O ×8 at 0.3587 0.7392 0.1833
O ×8 at 0.3505 0.7312 0.6726
Volume 73.3 Å³ per formula unit, formation energy −2.330 eV/atom

MgMn2O4
Space group P2_1 (No. 4), 14 atoms in the conventional cell
Cell: a = 3.020 Å, b = 9.257 Å, c = 5.047 Å, β = 103.08 °
Mg ×2 at 0.9777 0.7721 0.8056
Mn ×2 at 0.4480 0.0706 0.7221
Mn ×2 at 0.7376 0.9276 0.2697
O ×2 at 0.5776 0.3819 0.4490
O ×2 at 0.0919 0.6107 0.5514
O ×2 at 0.4286 0.2478 0.9169
O ×2 at 0.9862 0.9894 0.9764
Volume 68.7 Å³ per formula unit, formation energy −2.329 eV/atom

MgMn2O4
Space group P2_1/m (No. 11), 14 atoms in the conventional cell
Cell: a = 3.069 Å, b = 9.500 Å, c = 4.879 Å, β = 96.28 °
Mg ×2 at 0.0734 0.7500 0.8216
Mn ×4 at 0.3339 0.0705 0.7246
O ×4 at 0.7101 0.3896 0.4485
O ×2 at 0.3832 0.2500 0.9095
O ×2 at 0.0000 0.0000 0.0000
Volume 70.7 Å³ per formula unit, formation energy −2.315 eV/atom

Mg2Mn3O8
Space group R3m (No. 160), 39 atoms in the conventional cell
Cell: a = 5.732 Å, c = 14.542 Å
Mg ×3 at 0.6667 0.3333 0.2125
Mg ×3 at 0.3333 0.6667 0.1670
Mn ×9 at 0.4969 0.5031 0.0011
O ×3 at 0.6667 0.3333 0.0719
O ×9 at 0.4850 0.9700 0.2598
O ×9 at 0.6350 0.8175 0.0697
O ×3 at 0.0000 0.0000 0.2653
Volume 137.9 Å³ per formula unit, formation energy −2.217 eV/atom

MgMnO2
Space group P-1 (No. 2), 16 atoms in the conventional cell
Cell: a = 3.043 Å, b = 8.075 Å, c = 8.375 Å, α = 88.95 °, β = 83.49 °, γ = 88.67 °
Mg ×2 at 0.3456 0.9204 0.7564
Mg ×2 at 0.7480 0.2638 0.6177
Mn ×2 at 0.9477 0.7499 0.0763
Mn ×2 at 0.7067 0.5998 0.7170
O ×2 at 0.4952 0.2542 0.0827
O ×2 at 0.7908 0.6034 0.2869
O ×2 at 0.1654 0.9246 0.2375
O ×2 at 0.2330 0.7457 0.6085
Volume 51.1 Å³ per formula unit, formation energy −2.349 eV/atom

Mg2Mn3O8
Space group Cmce (No. 64), 52 atoms in the conventional cell
Cell: a = 5.747 Å, b = 11.287 Å, c = 8.279 Å
Mg ×8 at 0.0000 0.1450 0.6059
Mn ×8 at 0.2500 0.1201 0.2500
Mn ×4 at 0.5000 0.5000 0.0000
O ×16 at 0.7691 0.3857 0.5262
O ×8 at 0.0000 0.0006 0.7654
O ×8 at 0.0000 0.2742 0.7633
Volume 134.3 Å³ per formula unit, formation energy −2.215 eV/atom

MgMn2O4
Space group I4_1/amd (No. 141), 28 atoms in the conventional cell, origin choice 2
Cell: a = 5.712 Å, c = 9.223 Å
Mg ×4 at 0.0000 0.2500 0.3750
Mn ×8 at 0.7500 0.7500 0.2500
O ×16 at 0.5000 0.5240 0.2551
Volume 75.2 Å³ per formula unit, formation energy −2.375 eV/atom
Same arrangement of atoms: MgMn2S4, ZnMn2O4, YV2S4, HgMn2O4

Mg4Mn9O13
Space group R3m (No. 160), 78 atoms in the conventional cell
Cell: a = 3.071 Å, c = 98.585 Å
Mg ×3 at 0.3333 0.6667 0.8214
Mg ×3 at 0.3333 0.6667 0.8981
Mg ×3 at 0.6667 0.3333 0.9486
Mg ×3 at 0.3333 0.6667 0.9728
Mn ×3 at 0.0000 0.0000 0.9981
Mn ×3 at 0.6667 0.3333 0.7173
Mn ×3 at 0.0000 0.0000 0.6910
Mn ×3 at 0.3333 0.6667 0.7436
Mn ×3 at 0.6667 0.3333 0.7961
Mn ×3 at 0.0000 0.0000 0.7698
Mn ×3 at 0.0000 0.0000 0.8466
Mn ×3 at 0.6667 0.3333 0.8729
Mn ×3 at 0.0000 0.0000 0.9234
O ×3 at 0.6667 0.3333 0.6779
O ×3 at 0.3333 0.6667 0.7042
O ×3 at 0.0000 0.0000 0.7304
O ×3 at 0.6667 0.3333 0.7567
O ×3 at 0.3333 0.6667 0.7830
O ×3 at 0.0000 0.0000 0.8094
O ×3 at 0.3333 0.6667 0.8597
O ×3 at 0.6667 0.3333 0.8333
O ×3 at 0.0000 0.0000 0.8862
O ×3 at 0.6667 0.3333 0.9100
O ×3 at 0.3333 0.6667 0.9367
O ×3 at 0.0000 0.0000 0.9607
O ×3 at 0.6667 0.3333 0.9848
Volume 268.4 Å³ per formula unit, formation energy −2.361 eV/atom

---

## Crystal structures (±3 kJ/mol per atom)

MgMn6O12
Space group P2/m (No. 10), 19 atoms in the conventional cell
Cell: a = 10.082 Å, b = 2.839 Å, c = 10.660 Å, β = 113.68 °
Mg ×1 at 0.0000 0.5000 0.0000
Mn ×1 at 0.5000 0.5000 0.0000
Mn ×2 at 0.2562 0.0000 0.0008
Mn ×1 at 0.0000 0.0000 0.5000
Mn ×2 at 0.0227 0.5000 0.2720
O ×2 at 0.7868 0.5000 0.9072
O ×2 at 0.5419 0.0000 0.9025
O ×2 at 0.2965 0.5000 0.9013
O ×2 at 0.0423 0.0000 0.8744
O ×2 at 0.1019 0.5000 0.6151
O ×2 at 0.1138 0.0000 0.3900
Volume 279.4 Å³ per formula unit, formation energy -3431 kJ/mol

MgMn2O4
Space group P2/m (No. 10), 7 atoms in the conventional cell
Cell: a = 5.205 Å, b = 2.805 Å, c = 5.634 Å, β = 96.92 °
Mg ×1 at 0.0000 0.0000 0.0000
Mn ×1 at 0.5000 0.0000 0.0000
Mn ×1 at 0.0000 0.5000 0.5000
O ×2 at 0.2862 0.5000 0.1089
O ×2 at 0.1556 0.0000 0.6908
Volume 81.7 Å³ per formula unit, formation energy -1499 kJ/mol

MgMn3P3O13
Space group P2_1/m (No. 11), 40 atoms in the conventional cell
Cell: a = 7.308 Å, b = 6.189 Å, c = 9.843 Å, β = 102.53 °
Mg ×2 at 0.2538 0.7500 0.3230
Mn ×2 at 0.7005 0.2500 0.2385
Mn ×2 at 0.2280 0.2500 0.1110
Mn ×2 at 0.0000 0.5000 0.5000
P ×2 at 0.7656 0.2500 0.9762
P ×2 at 0.2172 0.2500 0.7800
P ×2 at 0.6564 0.7500 0.5736
O ×2 at 0.5924 0.7500 0.7143
O ×4 at 0.2354 0.5604 0.1281
O ×2 at 0.1586 0.2500 0.9186
O ×4 at 0.7849 0.5496 0.5800
O ×2 at 0.4090 0.7500 0.9609
O ×2 at 0.1202 0.7500 0.5925
O ×2 at 0.9302 0.2500 0.1019
O ×4 at 0.3284 0.0512 0.7581
O ×2 at 0.4970 0.7500 0.4524
O ×2 at 0.9671 0.7500 0.3340
Volume 217.3 Å³ per formula unit, formation energy -4735 kJ/mol

MgMnP2O7
Space group P-1 (No. 2), 22 atoms in the conventional cell
Cell: a = 6.295 Å, b = 6.532 Å, c = 6.726 Å, α = 80.44 °, β = 63.57 °, γ = 80.81 °
Mg ×2 at 0.7054 0.1537 0.8644
Mn ×2 at 0.8809 0.3219 0.2401
P ×2 at 0.7615 0.8322 0.2450
P ×2 at 0.3605 0.3700 0.3026
O ×2 at 0.4152 0.2404 0.5057
O ×2 at 0.9280 0.9791 0.2442
O ×2 at 0.7257 0.4082 0.6352
O ×2 at 0.3893 0.6503 0.8865
O ×2 at 0.4034 0.0685 0.8606
O ×2 at 0.0881 0.3583 0.8607
O ×2 at 0.8115 0.7459 0.7213
Volume 121.5 Å³ per formula unit, formation energy -2848 kJ/mol